## Crystal structures (calculated, ±0.05 eV/atom)

LuFe4Al8
Space group I4/mmm (No. 139), 26 atoms in the conventional cell
Cell: a = 8.655 Å, c = 5.003 Å
Lu ×2; neighbours 12 Al at 2.94–3.14 Å, 8 Fe at 3.31 Å
Al ×8; neighbours 4 Fe at 2.62 Å, 5 Al at 2.71–2.79 Å, 1 Lu at 2.94 Å
Al ×8; neighbours 4 Fe at 2.51 Å, 6 Al at 2.69–2.79 Å, 2 Lu at 3.14 Å
Fe ×8; neighbours 2 Fe at 2.50 Å, 8 Al at 2.51–2.62 Å, 2 Lu at 3.31 Å
Volume 187.4 Å³ per formula unit, formation energy −0.386 eV/atom
Same arrangement of atoms: HfFe4Al8, ErCr4Al8, DyCr4Al8, LuMn4Al8

---

Dy3Cu3Sb4
Space group I-43d (No. 220), 40 atoms in the conventional cell
Cell: a = 9.478 Å
Dy ×12; neighbours 4 Cu at 2.90 Å, 8 Sb at 3.24–3.32 Å, 8 Dy at 4.43 Å
Cu ×12; neighbours 4 Sb at 2.63 Å, 4 Dy at 2.90 Å
Sb ×16; neighbours 3 Cu at 2.63 Å, 6 Dy at 3.24–3.32 Å
Volume 212.8 Å³ per formula unit, formation energy −0.884 eV/atom
Same arrangement of atoms: Th3Ni3Sn4, Nd3Au3Bi4, La3Au3Bi4, U3Co3Sb4

---

RbPr6C2I12
Space group P-1 (No. 2), 21 atoms in the conventional cell
Cell: a = 9.470 Å, b = 9.512 Å, c = 9.937 Å, α = 70.61 °, β = 71.83 °, γ = 72.40 °
Rb ×1; neighbours 12 I at 3.91–4.34 Å
Pr ×2; neighbours 2 C at 2.62–2.64 Å, 5 I at 3.09–3.34 Å
Pr ×2; neighbours 1 C at 2.31 Å, 5 I at 3.08–3.32 Å
Pr ×2; neighbours 2 C at 2.62 Å, 5 I at 3.08–3.36 Å
C ×2; neighbours 1 C at 1.43 Å, 5 Pr at 2.31–2.64 Å
I ×2; neighbours 3 Pr at 3.17–3.36 Å, 1 Rb at 4.23 Å
I ×2; neighbours 3 Pr at 3.20–3.32 Å, 1 Rb at 4.03 Å
I ×2; neighbours 2 Pr at 3.10–3.15 Å, 1 Rb at 3.91 Å
I ×2; neighbours 2 Pr at 3.08 Å, 1 Rb at 4.34 Å
I ×2; neighbours 2 Pr at 3.08–3.14 Å, 1 Rb at 4.32 Å
I ×2; neighbours 3 Pr at 3.18–3.34 Å, 1 Rb at 4.29 Å
Volume 782.3 Å³ per formula unit, formation energy −1.486 eV/atom

---

MgMn6O11F
Space group Pm (No. 6), 19 atoms in the conventional cell
Cell: a = 6.245 Å, b = 2.836 Å, c = 11.593 Å, β = 102.50 °
Mg ×1; neighbours 6 O at 2.06–2.09 Å
Mn ×1; neighbours 4 O at 1.82–1.87 Å, 2 F at 1.97 Å
Mn ×1; neighbours 5 O at 1.87–2.07 Å
Mn ×1; neighbours 6 O at 1.90–2.20 Å
Mn ×1; neighbours 6 O at 1.84–1.99 Å
Mn ×1; neighbours 6 O at 1.84–1.99 Å
Mn ×1; neighbours 4 O at 1.86–1.90 Å, 1 F at 2.15 Å
O ×1; neighbours 3 Mn at 1.82–2.07 Å
O ×1; neighbours 3 Mn at 1.87–1.90 Å
O ×1; neighbours 3 Mn at 1.86 Å
O ×1; neighbours 3 Mn at 1.87–1.90 Å
O ×1; neighbours 3 Mn at 1.90–1.99 Å, 1 Mg at 2.09 Å
O ×1; neighbours 2 Mn at 1.96 Å, 2 Mg at 2.06 Å
O ×1; neighbours 3 Mn at 1.84–2.16 Å
O ×1; neighbours 2 Mn at 1.96 Å, 2 Mg at 2.06 Å
O ×1; neighbours 3 Mn at 1.84–2.20 Å
O ×1; neighbours 3 Mn at 1.86 Å
O ×1; neighbours 3 Mn at 1.91–1.99 Å, 1 Mg at 2.08 Å
F ×1; neighbours 3 Mn at 1.97–2.15 Å
Volume 200.4 Å³ per formula unit, formation energy −2.042 eV/atom

---

LiHf2N3
Space group Cmcm (No. 63), 24 atoms in the conventional cell
Cell: a = 11.277 Å, b = 6.583 Å, c = 4.343 Å
Li ×4; neighbours 5 N at 2.10–2.52 Å
Hf ×8; neighbours 5 N at 2.01–2.20 Å
N ×8; neighbours 4 Hf at 2.12–2.20 Å, 1 Li at 2.52 Å
N ×4; neighbours 2 Hf at 2.01 Å, 3 Li at 2.10–2.20 Å
Volume 80.6 Å³ per formula unit, formation energy −1.536 eV/atom

---

H7NSe2O6
Space group P2_12_12_1 (No. 19), 64 atoms in the conventional cell
Cell: a = 5.796 Å, b = 6.257 Å, c = 17.551 Å
H ×4; neighbours 1 N at 1.03 Å
H ×4; neighbours 1 N at 1.03 Å
H ×4; neighbours 1 N at 1.02 Å
H ×4; neighbours 1 N at 1.02 Å
H ×4; neighbours 1 O at 1.01 Å
H ×4; neighbours 1 O at 1.01 Å
H ×4; neighbours 1 O at 1.00 Å
Se ×4; neighbours 3 O at 1.67–1.76 Å
Se ×4; neighbours 3 O at 1.65–1.75 Å
N ×4; neighbours 4 H at 1.02 Å
O ×4; neighbours 1 Se at 1.67 Å
O ×4; neighbours 1 Se at 1.65 Å
O ×4; neighbours 1 Se at 1.67 Å
O ×4; neighbours 1 H at 1.01 Å, 1 Se at 1.75 Å
O ×4; neighbours 1 H at 1.01 Å, 1 Se at 1.76 Å
O ×4; neighbours 1 H at 1.00 Å, 1 Se at 1.75 Å
Volume 159.1 Å³ per formula unit, formation energy −0.848 eV/atom

---

MgCoSn2V3P6O24
Space group P1 (No. 1), 37 atoms in the conventional cell
Cell: a = 8.518 Å, b = 8.518 Å, c = 9.119 Å, α = 62.33 °, β = 89.69 °, γ = 60.02 °
Mg ×1; neighbours 6 O at 2.01 Å
V ×1; neighbours 6 O at 1.87–2.12 Å
V ×1; neighbours 6 O at 1.88–2.22 Å
V ×1; neighbours 6 O at 1.80–2.14 Å
Co ×1; neighbours 6 O at 1.98–2.24 Å
Sn ×1; neighbours 3 O at 2.18 Å
Sn ×1; neighbours 3 O at 2.24–2.26 Å
P ×1; neighbours 4 O at 1.50–1.59 Å
P ×1; neighbours 4 O at 1.50–1.57 Å
P ×1; neighbours 4 O at 1.50–1.59 Å
P ×1; neighbours 4 O at 1.53 Å
P ×1; neighbours 4 O at 1.53–1.54 Å
P ×1; neighbours 4 O at 1.52–1.54 Å
O ×1; neighbours 1 P at 1.57 Å, 1 V at 1.82 Å
O ×1; neighbours 1 P at 1.59 Å, 1 V at 1.82 Å
O ×1; neighbours 1 P at 1.59 Å, 1 V at 1.80 Å
O ×1; neighbours 1 P at 1.52 Å, 1 V at 1.97 Å
O ×1; neighbours 1 P at 1.50 Å, 1 Co at 1.98 Å
O ×1; neighbours 1 P at 1.53 Å, 1 V at 1.87 Å
O ×1; neighbours 1 P at 1.54 Å, 1 V at 1.88 Å
O ×1; neighbours 1 P at 1.52 Å, 1 V at 1.89 Å
O ×1; neighbours 1 P at 1.54 Å, 1 Mg at 2.01 Å, 1 V at 2.22 Å
O ×1; neighbours 1 P at 1.52 Å, 1 V at 1.94 Å
O ×1; neighbours 1 P at 1.53 Å, 1 Sn at 2.18 Å, 1 Co at 2.24 Å
O ×1; neighbours 1 P at 1.54 Å, 1 Mg at 2.01 Å, 1 V at 2.20 Å
O ×1; neighbours 1 P at 1.50 Å, 1 Co at 1.99 Å
O ×1; neighbours 1 P at 1.53 Å, 1 V at 1.88 Å
O ×1; neighbours 1 P at 1.54 Å, 1 V at 2.12 Å, 1 Sn at 2.26 Å
O ×1; neighbours 1 P at 1.50 Å, 1 Co at 1.98 Å
O ×1; neighbours 1 P at 1.54 Å, 1 V at 2.14 Å, 1 Sn at 2.26 Å
O ×1; neighbours 1 P at 1.53 Å, 1 Co at 2.18 Å, 1 Sn at 2.19 Å
O ×1; neighbours 1 P at 1.54 Å, 1 V at 2.12 Å, 1 Sn at 2.24 Å
O ×1; neighbours 1 P at 1.54 Å, 1 Mg at 2.02 Å, 1 V at 2.14 Å
O ×1; neighbours 1 P at 1.52 Å, 1 Co at 2.17 Å, 1 Sn at 2.19 Å
O ×1; neighbours 1 P at 1.53 Å, 1 Mg at 2.01 Å, 1 V at 2.12 Å
O ×1; neighbours 1 P at 1.53 Å, 1 Mg at 2.01 Å, 1 V at 2.09 Å
O ×1; neighbours 1 P at 1.53 Å, 1 Mg at 2.01 Å, 1 V at 2.10 Å
Volume 484.9 Å³ per formula unit, formation energy −2.346 eV/atom

---

Ni4Bi12I3
Space group Cmcm (No. 63), 76 atoms in the conventional cell
Cell: a = 4.064 Å, b = 15.688 Å, c = 34.053 Å
Ni ×8; neighbours 2 Ni at 2.54 Å, 7 Bi at 2.69–2.79 Å
Ni ×8; neighbours 2 Ni at 2.54 Å, 7 Bi at 2.67–2.76 Å
Bi ×8; neighbours 3 Ni at 2.74–2.76 Å, 2 I at 3.75 Å
Bi ×8; neighbours 3 Ni at 2.72–2.79 Å, 1 I at 3.50 Å
Bi ×8; neighbours 3 Ni at 2.69–2.76 Å, 1 I at 3.30 Å
Bi ×8; neighbours 3 Ni at 2.74–2.78 Å, 2 I at 3.63 Å
Bi ×8; neighbours 1 Ni at 2.73 Å, 2 I at 3.82 Å
Bi ×8; neighbours 1 Ni at 2.67 Å, 3 I at 3.39–3.78 Å
I ×8; neighbours 6 Bi at 3.30–3.78 Å
I ×4; neighbours 10 Bi at 3.50–3.82 Å
Volume 542.8 Å³ per formula unit, formation energy −0.099 eV/atom